Relaxed crystal structure (calculated, ±0.03 eV/atom)

### Li5V3P8O29
Space group P1 (No. 1), 90 atoms in the conventional cell
Cell: a = 9.536 Å, b = 9.590 Å, c = 14.011 Å, α = 88.06 °, β = 87.26 °, γ = 60.80 °
Li: neighbours 3 to 4 O at 1.80–2.44 Å
V: neighbours 6 O at 1.75–2.07 Å
P: neighbours 4 O at 1.46–1.62 Å
O: neighbours 1 to 2 P at 1.46–1.62 Å, 0 to 2 Li at 1.80–2.44 Å, 0 to 1 V at 1.75–2.07 Å
Volume 558.5 Å³ per formula unit, formation energy -2.473 eV/atom